# Mixtures of solids and their lowest-energy products at 0 K (calculated, machine-learned potential)

SnSe + 2 Cs = Sn + Cs2Se   -2.88 ± 0.15 eV
2 Cs2O + Th = 4 Cs + ThO2   -5.76 ± 0.14 eV
MgCl2 + Sn: no products of lower energy found
3 CuO + 2 In = 3 Cu + In2O3   -4.80 ± 0.16 eV
PtF4 + AuF3: no products of lower energy found
EuF2 + Co: no products of lower energy found
SrI2 + PtI4: no products of lower energy found
12 PtI2 + AlI3 = Pt3Al + 9 PtI3   -0.30 ± 0.3 eV
SrS + Sm2S3: no products of lower energy found
GaF3 + Sm = Ga + SmF3   -5.78 ± 0.1 eV